## Relaxed crystal structures (calculated, ±0.03 eV/atom)

### LaAl3O6
Space group C2/c (No. 15), 40 atoms in the conventional cell
Cell: a = 10.726 Å, b = 8.828 Å, c = 6.218 Å, β = 119.02 °
La ×4 at 0.5000 0.3164 0.7500; neighbours 10 O at 2.36–3.23 Å
Al ×4 at 0.5000 0.6919 0.7500; neighbours 4 O at 1.71–1.75 Å
Al ×8 at 0.2960 0.0584 0.8247; neighbours 4 O at 1.74–1.81 Å
O ×8 at 0.6033 0.7840 0.0212; neighbours 2 Al at 1.71–1.74 Å, 1 La at 2.36 Å
O ×8 at 0.8907 0.0786 0.8194; neighbours 2 Al at 1.75–1.76 Å, 2 La at 2.52–2.72 Å
O ×8 at 0.6725 0.0726 0.9362; neighbours 2 Al at 1.78–1.81 Å, 2 La at 2.70–3.23 Å
Volume 128.7 Å³ per formula unit, formation energy -3.496 eV/atom

### La4Al2O9
Space group P2_1/c (No. 14), 60 atoms in the conventional cell
Cell: a = 7.905 Å, b = 11.000 Å, c = 11.414 Å, β = 109.78 °
La ×4 at 0.0853 0.6291 0.9273; neighbours 8 O at 2.38–2.98 Å
La ×4 at 0.2210 0.4201 0.6882; neighbours 6 O at 2.37–2.51 Å
La ×4 at 0.2735 0.9052 0.7957; neighbours 7 O at 2.32–2.71 Å
La ×4 at 0.4139 0.1229 0.5833; neighbours 7 O at 2.42–2.71 Å
Al ×4 at 0.0297 0.1936 0.8711; neighbours 4 O at 1.74–1.77 Å
Al ×4 at 0.4060 0.6952 0.6246; neighbours 4 O at 1.75 Å
O ×4 at 0.0521 0.0413 0.8348; neighbours 1 Al at 1.75 Å, 3 La at 2.46–2.98 Å
O ×4 at 0.0190 0.2823 0.7397; neighbours 1 Al at 1.77 Å, 3 La at 2.41–2.59 Å
O ×4 at 0.1703 0.0019 0.6038; neighbours 4 La at 2.32–2.42 Å
O ×4 at 0.1866 0.7244 0.6239; neighbours 2 Al at 1.76 Å, 2 La at 2.66–2.71 Å
O ×4 at 0.3152 0.5007 0.8938; neighbours 4 La at 2.38–2.47 Å
O ×4 at 0.3855 0.7653 0.9721; neighbours 1 Al at 1.75 Å, 3 La at 2.45–2.71 Å
O ×4 at 0.1633 0.2628 0.5202; neighbours 1 Al at 1.74 Å, 3 La at 2.42–2.68 Å
O ×4 at 0.4743 0.2890 0.7509; neighbours 1 Al at 1.75 Å, 3 La at 2.37–2.57 Å
O ×4 at 0.5258 0.0471 0.8230; neighbours 1 Al at 1.76 Å, 3 La at 2.47–2.71 Å
Volume 233.5 Å³ per formula unit, formation energy -3.701 eV/atom

### LaAlO3
Space group Pm-3m (No. 221), 5 atoms in the conventional cell
Cell: a = 3.769 Å
La ×1 at 0.0000 0.0000 0.0000; neighbours 12 O at 2.67 Å
Al ×1 at 0.5000 0.5000 0.5000; neighbours 6 O at 1.88 Å
O ×3 at 0.5000 0.0000 0.5000; neighbours 2 Al at 1.88 Å, 4 La at 2.67 Å
Volume 53.5 Å³ per formula unit, formation energy -3.741 eV/atom

### LaAlO3
Space group R-3c (No. 167), 30 atoms in the conventional cell
Cell: a = 5.344 Å, c = 13.042 Å
La ×6 at 0.3333 0.6667 0.9167; neighbours 12 O at 2.52–2.82 Å
Al ×6 at 0.3333 0.6667 0.6667; neighbours 6 O at 1.89 Å
O ×18 at 0.1952 0.8619 0.5833; neighbours 2 Al at 1.89 Å, 4 La at 2.52–2.82 Å
Volume 53.8 Å³ per formula unit, formation energy -3.743 eV/atom

### PbLaAlTiO6
Space group F-43m (No. 216), 40 atoms in the conventional cell
Cell: a = 7.679 Å
La ×4 at 0.7500 0.2500 0.7500; neighbours 12 O at 2.71 Å
Ti ×4 at 0.0000 0.0000 0.0000; neighbours 6 O at 1.94 Å
Al ×4 at 0.0000 0.0000 0.5000; neighbours 6 O at 1.90 Å
Pb ×4 at 0.2500 0.7500 0.2500; neighbours 12 O at 2.71 Å
O ×24 at 0.0000 0.0000 0.2529; neighbours 1 Al at 1.90 Å, 1 Ti at 1.94 Å, 2 La at 2.71 Å, 2 Pb at 2.71 Å
Volume 113.2 Å³ per formula unit, formation energy -3.071 eV/atom

### LaAlS3O12
Space group P1 (No. 1), 102 atoms in the conventional cell
Cell: a = 8.341 Å, b = 8.364 Å, c = 23.158 Å, α = 90.05 °, β = 90.23 °, γ = 119.71 °
La: neighbours 6 to 9 O at 2.28–3.21 Å
Al: neighbours 6 O at 1.85–2.00 Å
S: neighbours 4 O at 1.44–1.51 Å
O: neighbours 1 S at 1.44–1.51 Å, 0 to 1 Al at 1.85–2.00 Å, 0 to 2 La at 2.28–3.21 Å
Volume 233.9 Å³ per formula unit, formation energy -2.246 eV/atom